Relaxed crystal structures (computed, from a machine-learned potential, ±5 kJ/mol per atom)

GePb3Te4
Space group Pm (No. 6), 8 atoms in the conventional cell
Cell: a = 4.563 Å, b = 4.431 Å, c = 12.722 Å, β = 91.32 °
Ge ×1 at 0.9501 0.5000 0.0095; neighbours 3 Te at 2.83–2.87 Å
Te ×1 at 0.9994 0.5000 0.2315; neighbours 1 Ge at 2.83 Å, 5 Pb at 3.12–3.54 Å
Te ×1 at 0.5499 0.0000 0.9976; neighbours 2 Ge at 2.87 Å, 2 Pb at 3.10–3.24 Å
Te ×1 at 0.0178 0.5000 0.7519; neighbours 5 Pb at 3.08–3.23 Å
Te ×1 at 0.5070 0.0000 0.4948; neighbours 6 Pb at 3.11–3.30 Å
Pb ×1 at 0.5031 0.0000 0.7543; neighbours 6 Te at 3.10–3.30 Å
Pb ×1 at 0.9938 0.5000 0.5097; neighbours 6 Te at 3.08–3.54 Å
Pb ×1 at 0.4788 0.0000 0.2506; neighbours 6 Te at 3.11–3.26 Å
Volume 257.1 Å³ per formula unit, formation energy -193 kJ/mol

PdGe3
Space group Pm-3m (No. 221), 4 atoms in the conventional cell
Cell: a = 4.073 Å
Ge ×3 at 0.5000 0.0000 0.0000; neighbours 4 Pd at 2.88 Å
Pd ×1 at 0.5000 0.5000 0.5000; neighbours 12 Ge at 2.88 Å
Volume 67.6 Å³ per formula unit, formation energy 60 kJ/mol

Pd2Ge
Space group P-62m (No. 189), 9 atoms in the conventional cell
Cell: a = 6.651 Å, c = 3.423 Å
Ge ×2 at 0.6667 0.3333 0.0000; neighbours 9 Pd at 2.46–2.67 Å
Ge ×1 at 0.0000 0.0000 0.5000; neighbours 9 Pd at 2.47–2.61 Å
Pd ×3 at 0.6077 0.0000 0.5000; neighbours 5 Ge at 2.61–2.67 Å, 8 Pd at 2.83–3.42 Å
Pd ×3 at 0.0000 0.2686 0.0000; neighbours 4 Ge at 2.46 Å, 10 Pd at 2.83–3.42 Å
Volume 43.7 Å³ per formula unit, formation energy -177 kJ/mol